## Relaxed crystal structure (calculated, ±3 kJ/mol per atom)

### NaCa2Mg2As3O12
Space group I4_1/acd (No. 142), 160 atoms in the conventional cell
Cell: a = 12.295 Å, c = 12.273 Å
Na ×8; neighbours 8 O at 2.43–2.55 Å
Ca ×16; neighbours 8 O at 2.38–2.52 Å
Mg ×16; neighbours 6 O at 2.06–2.09 Å
As ×8; neighbours 4 O at 1.69 Å
As ×16; neighbours 4 O at 1.68–1.70 Å
O ×32; neighbours 1 As at 1.68 Å, 1 Mg at 2.06 Å, 1 Ca at 2.38 Å, 1 Na at 2.55 Å
O ×32; neighbours 1 As at 1.69 Å, 1 Mg at 2.09 Å, 1 Na at 2.43 Å, 1 Ca at 2.48 Å
O ×32; neighbours 1 As at 1.70 Å, 1 Mg at 2.07 Å, 2 Ca at 2.40–2.52 Å
Volume 231.9 Å³ per formula unit, formation energy -4808 kJ/mol